## Relaxed crystal structures (computed, ±0.03 eV/atom)

In2S3O12
Space group R-3c (No. 167), 102 atoms in the conventional cell
Cell: a = 8.811 Å, c = 21.714 Å
In ×12 at 0.6667 0.3333 0.6920; neighbours 6 O at 2.10 Å
S ×18 at 0.6272 0.6667 0.9167; neighbours 4 O at 1.46 Å
O ×36 at 0.5350 0.6692 0.9723; neighbours 1 S at 1.46 Å, 1 In at 2.11 Å
O ×36 at 0.6890 0.1569 0.7513; neighbours 1 S at 1.46 Å, 1 In at 2.10 Å
Volume 243.3 Å³ per formula unit, formation energy -1.681 eV/atom

In2S3O12
Space group P2_1/c (No. 14), 68 atoms in the conventional cell
Cell: a = 8.450 Å, b = 8.820 Å, c = 14.412 Å, β = 124.57 °
In ×4 at 0.3663 0.5361 0.6155; neighbours 6 O at 2.09–2.17 Å
In ×4 at 0.1334 0.9667 0.3853; neighbours 6 O at 2.09–2.13 Å
S ×4 at 0.4546 0.2470 0.4954; neighbours 4 O at 1.46 Å
S ×4 at 0.0384 0.1189 0.1457; neighbours 4 O at 1.46 Å
S ×4 at 0.2582 0.8781 0.6557; neighbours 4 O at 1.46 Å
O ×4 at 0.8383 0.0791 0.0583; neighbours 1 S at 1.47 Å, 1 In at 2.12 Å
O ×4 at 0.2654 0.1810 0.4530; neighbours 1 S at 1.47 Å, 1 In at 2.13 Å
O ×4 at 0.1311 0.9195 0.6903; neighbours 1 S at 1.46 Å, 1 In at 2.10 Å
O ×4 at 0.1197 0.0074 0.2370; neighbours 1 S at 1.46 Å, 1 In at 2.11 Å
O ×4 at 0.4297 0.9755 0.7130; neighbours 1 S at 1.47 Å, 1 In at 2.13 Å
O ×4 at 0.4578 0.3010 0.4001; neighbours 1 S at 1.47 Å, 1 In at 2.17 Å
O ×4 at 0.0427 0.2297 0.6893; neighbours 1 S at 1.47 Å, 1 In at 2.13 Å
O ×4 at 0.6025 0.3682 0.0600; neighbours 1 S at 1.46 Å, 1 In at 2.09 Å
O ×4 at 0.1552 0.3830 0.5993; neighbours 1 S at 1.47 Å, 1 In at 2.14 Å
O ×4 at 0.3114 0.7814 0.1868; neighbours 1 S at 1.47 Å, 1 In at 2.10 Å
O ×4 at 0.4919 0.1277 0.0719; neighbours 1 S at 1.46 Å, 1 In at 2.09 Å
O ×4 at 0.1568 0.6036 0.0336; neighbours 1 S at 1.46 Å, 1 In at 2.12 Å
Volume 221.1 Å³ per formula unit, formation energy -1.702 eV/atom

InSO5
Space group Pnma (No. 62), 28 atoms in the conventional cell
Cell: a = 7.860 Å, b = 6.562 Å, c = 7.335 Å
In ×4 at 0.3716 0.2500 0.2449; neighbours 6 O at 2.11–2.15 Å
S ×4 at 0.1255 0.2500 0.6369; neighbours 4 O at 1.46 Å
O ×8 at 0.1282 0.0712 0.7570; neighbours 1 S at 1.47 Å, 1 In at 2.11 Å
O ×4 at 0.1197 0.2500 0.1411; neighbours 2 In at 2.12 Å
O ×4 at 0.2767 0.2500 0.5202; neighbours 1 S at 1.46 Å, 1 In at 2.15 Å
O ×4 at 0.4676 0.2500 0.9707; neighbours 1 S at 1.47 Å, 1 In at 2.15 Å
Volume 94.6 Å³ per formula unit, formation energy -1.379 eV/atom